## Relaxed crystal structure (computed, from a machine-learned potential, ±0.03 eV per atom)

### MnRe2O10
Space group C2/m (No. 12), 26 atoms in the conventional cell
Cell: a = 14.622 Å, b = 5.619 Å, c = 4.762 Å, β = 107.35 °
Mn ×2 at 0.0000 0.0000 0.0000; neighbours 6 O at 1.66–1.92 Å
Re ×4 at 0.1286 0.5000 0.4276; neighbours 4 O at 1.70–1.76 Å
O ×4 at 0.1332 0.5000 0.7894; neighbours 1 Re at 1.70 Å
O ×8 at 0.0655 0.7562 0.2683; neighbours 1 Re at 1.76 Å, 1 Mn at 1.92 Å
O ×4 at 0.4125 0.5000 0.1566; neighbours 1 Mn at 1.66 Å
O ×4 at 0.2570 0.0000 0.5902; neighbours 1 Re at 1.70 Å
Volume 186.7 Å³ per formula unit, formation energy -16.02 eV per formula unit